Isostructural LErZn2, L = Pr, Pm, Sm, Dy, Ho, Yb and Lu, Fm-3m (No. 225) (calculated, from a machine-learned potential, ±5 kJ/mol per atom)

- PrErZn2: a 7.177 Å, volume per formula unit 92.4 Å³, formation energy from the elements -132 kJ/mol
- PmErZn2: a 7.130 Å, volume per formula unit 90.6 Å³, formation energy from the elements -138 kJ/mol
- SmErZn2: a 7.113 Å, volume per formula unit 90.0 Å³, formation energy from the elements -138 kJ/mol
- DyErZn2: a 7.045 Å, volume per formula unit 87.4 Å³, formation energy from the elements -144 kJ/mol
- HoErZn2: a 7.025 Å, volume per formula unit 86.7 Å³, formation energy from the elements -146 kJ/mol
- YbErZn2: a 7.085 Å, volume per formula unit 88.9 Å³, formation energy from the elements -116 kJ/mol
- LuErZn2: a 6.984 Å, volume per formula unit 85.2 Å³, formation energy from the elements -138 kJ/mol